# Crystal structures (computed, machine-learned potential, ±3 kJ/mol per atom)

Li2WPO6
Space group C2/c (No. 15), 80 atoms in the conventional cell
Cell: a = 13.297 Å, b = 9.931 Å, c = 6.998 Å, β = 106.01 °
Li ×8 at 0.8649 0.1987 0.9125
Li ×4 at 0.0000 0.9870 0.7500
Li ×4 at 0.0000 0.4010 0.7500
P ×8 at 0.8850 0.8110 0.9597
W ×8 at 0.7858 0.4936 0.8738
O ×8 at 0.6516 0.6191 0.8736
O ×8 at 0.6851 0.3462 0.7499
O ×8 at 0.7534 0.5754 0.6142
O ×8 at 0.8772 0.6583 0.9940
O ×8 at 0.8995 0.4004 0.8964
O ×8 at 0.9951 0.8564 0.9743
Volume 111.0 Å³ per formula unit, formation energy -2306 kJ/mol

LiWP2O7
Space group C2 (No. 5), 22 atoms in the conventional cell
Cell: a = 6.635 Å, b = 8.407 Å, c = 4.492 Å, β = 102.90 °
Li ×2 at 0.5000 0.5827 0.5000
P ×4 at 0.2927 0.2914 0.0881
W ×2 at 0.5000 0.9568 0.5000
O ×4 at 0.6350 0.7721 0.7867
O ×4 at 0.3186 0.1355 0.2534
O ×4 at 0.7541 0.9310 0.2852
O ×2 at 0.5000 0.3478 0.0000
Volume 122.1 Å³ per formula unit, formation energy -2391 kJ/mol

LiWP4O12
Space group C222_1 (No. 20), 144 atoms in the conventional cell
Cell: a = 9.188 Å, b = 11.199 Å, c = 18.520 Å
Li ×8 at 0.2333 0.9016 0.6533
P ×8 at 0.4083 0.3366 0.3685
P ×8 at 0.4851 0.2456 0.9958
P ×4 at 0.5000 0.1238 0.7500
P ×8 at 0.7208 0.0289 0.3121
P ×4 at 0.3953 0.0000 0.5000
W ×8 at 0.7367 0.1949 0.8828
O ×8 at 0.5607 0.3734 0.3508
O ×8 at 0.3380 0.2363 0.3317
O ×8 at 0.3348 0.2840 0.0143
O ×8 at 0.4036 0.3113 0.4544
O ×8 at 0.4678 0.2621 0.5805
O ×8 at 0.6186 0.1912 0.7860
O ×8 at 0.6870 0.1422 0.3506
O ×8 at 0.5027 0.1067 0.4842
O ×8 at 0.8098 0.0475 0.6303
O ×8 at 0.5664 0.0380 0.6901
O ×8 at 0.3139 0.0223 0.5691
O ×8 at 0.7909 0.0275 0.2412
Volume 238.2 Å³ per formula unit, formation energy -3923 kJ/mol

LiW2P3O13
Space group P-1 (No. 2), 38 atoms in the conventional cell
Cell: a = 6.377 Å, b = 7.451 Å, c = 11.105 Å, α = 75.92 °, β = 85.80 °, γ = 79.26 °
Li ×2 at 0.2077 0.5688 0.8081
P ×2 at 0.1210 0.4730 0.3123
P ×2 at 0.2581 0.7977 0.3357
P ×2 at 0.2678 0.9294 0.8882
W ×2 at 0.2108 0.2039 0.0908
W ×2 at 0.2419 0.1951 0.5956
O ×2 at 0.1259 0.3781 0.2060
O ×2 at 0.1111 0.4573 0.6588
O ×2 at 0.0757 0.7810 0.4314
O ×2 at 0.2241 0.1052 0.7841
O ×2 at 0.2495 0.3523 0.4207
O ×2 at 0.1075 0.7973 0.8880
O ×2 at 0.2393 0.6472 0.2566
O ×2 at 0.2150 0.3697 0.9541
O ×2 at 0.2559 0.9840 0.0123
O ×2 at 0.2341 0.9879 0.2498
O ×2 at 0.5164 0.1934 0.1285
O ×2 at 0.3112 0.9750 0.5748
O ×2 at 0.5264 0.2674 0.6062
Volume 251.3 Å³ per formula unit, formation energy -4273 kJ/mol

Li9W3P8O29
Space group P-3c1 (No. 165), 98 atoms in the conventional cell
Cell: a = 9.804 Å, c = 13.750 Å
Li ×2 at 0.0000 0.0000 0.5000
Li ×12 at 0.3326 0.2347 0.5606
Li ×4 at 0.6667 0.3333 0.3787
P ×12 at 0.3111 0.2255 0.3463
P ×4 at 0.6667 0.3333 0.1167
W ×6 at 0.4316 0.4316 0.7500
O ×6 at 0.2164 0.2164 0.2500
O ×12 at 0.2279 0.2187 0.0671
O ×12 at 0.3197 0.2446 0.8481
O ×12 at 0.4767 0.3665 0.3386
O ×12 at 0.5115 0.3183 0.6553
O ×4 at 0.6667 0.3333 0.0080
Volume 572.3 Å³ per formula unit, formation energy -11326 kJ/mol
Same arrangement of atoms: Li9Co3P8O29, Li9Bi3P8O29, Li9Cr3P8O29, Li9V3P8O29

LiWP4O12
Space group C2/m (No. 12), 72 atoms in the conventional cell
Cell: a = 17.313 Å, b = 12.242 Å, c = 5.261 Å, β = 102.46 °
Li ×4 at 0.4106 0.0000 0.4666
P ×8 at 0.5780 0.7896 0.1729
P ×8 at 0.8193 0.1182 0.5409
W ×4 at 0.2500 0.7500 0.0000
O ×4 at 0.5000 0.2617 0.0000
O ×8 at 0.7978 0.8774 0.2521
O ×8 at 0.3640 0.8066 0.9942
O ×8 at 0.5592 0.8815 0.3272
O ×8 at 0.6041 0.6860 0.3569
O ×4 at 0.8513 0.0000 0.6268
O ×8 at 0.2452 0.8510 0.3197
Volume 272.2 Å³ per formula unit, formation energy -3919 kJ/mol